Mixtures of solids and their lowest-energy products at 0 K (computed, from a machine-learned potential)

SnCl4 + PdCl2: no products of lower energy found
OsBr4 + 2 Mg → Os + 2 MgBr2   -964 ± 13 kJ/mol
Hg2Br2 + 2 TlBr3 → 2 HgBr2 + 2 TlBr2   -125 ± 8 kJ/mol


Median bond lengths in relaxed crystals

bond   neighbours  average length, median (Å)  average length, middle 80% (Å)  crystals  example
Sn–Cl  4           2.48                        2.27–2.69                       4         SnC2Cl2
Sn–Cl  6           2.43                        2.42–2.75                       21        Rb2SnCl6


Crystal structures of SnC2Cl2 (±0.8 kcal/mol)

a) Imma, 127.4 Å³ per formula unit, relative energy 20.0 kcal/mol; a = 8.509 Å, b = 9.835 Å, c = 6.090 Å
   Sn (0.000, 0.750, 0.012): 2 C at 2.05 Å, 2 Cl at 2.30 Å
   C (0.803, 0.750, 0.818): 1 C at 1.22 Å, 1 Sn at 2.05 Å
   Cl (0.000, 0.572, 0.259): 1 Sn at 2.30 Å

b) Ima2, 123.9 Å³ per formula unit, relative energy 0.0 kcal/mol; a = 9.977 Å, b = 9.622 Å, c = 5.164 Å
   Sn (0.750, 0.883, 0.399): 4 Cl at 2.53–2.85 Å
   C (0.750, 0.249, 0.896): 2 C at 1.23–1.35 Å
   C (0.250, 0.751, 0.157): 2 C at 1.23–1.35 Å
   Cl (0.410, 0.148, 0.025): 2 Sn at 2.53–2.85 Å


Crystal structures of SnClF (±7 meV/atom)

1) Pnma, 65.9 Å³ per formula unit, energy above the lowest 0 meV/atom; a = 6.066 Å, b = 4.318 Å, c = 10.069 Å
   Sn (0.789, 0.250, 0.412): 3 F at 2.21–2.35 Å, 3 Cl at 2.51–3.25 Å
   Cl (0.604, 0.250, 0.636): 3 Sn at 2.51–3.25 Å
   F (0.603, 0.250, 0.978): 3 Sn at 2.21–2.35 Å

2) C2/m, 63.0 Å³ per formula unit, energy above the lowest 14 meV/atom; a = 5.805 Å, b = 5.887 Å, c = 7.378 Å, β = 90.3 °
   Sn (0.668, 0.000, 0.295): 2 F at 2.21 Å, 4 Cl at 2.60–3.38 Å
   Cl (0.255, 0.000, 0.158): 4 Sn at 2.60–3.38 Å
   F (0.500, 0.218, 0.500): 2 Sn at 2.21 Å


Relaxed crystal structures (±0.05 eV/atom)

SnPCl9
Space group Cmme (No. 67), 44 atoms in the conventional cell
Cell: a = 11.775 Å, b = 16.348 Å, c = 6.300 Å
Sn ×4 at 0.5000 0.7500 0.3865
P ×4 at 0.2500 0.0000 0.0000
Cl ×8 at 0.6771 0.7500 0.2239
Cl ×16 at 0.8443 0.0685 0.8217
Cl ×8 at 0.5000 0.3982 0.6198
Cl ×4 at 0.5000 0.2500 0.2424
Volume 303.2 Å³ per formula unit, formation energy -0.972 eV/atom

---

AgHgO2
Space group P2_1/c (No. 14), 8 atoms in the conventional cell
Cell: a = 5.715 Å, b = 3.533 Å, c = 6.006 Å, β = 109.79 °
Ag ×2 at 0.5000 0.5000 0.5000
Hg ×2 at 0.0000 0.5000 0.0000
O ×4 at 0.2760 0.6631 0.7066
Volume 57.0 Å³ per formula unit, formation energy -0.220 eV/atom

---

KLuW2O8
Space group C2/c (No. 15), 48 atoms in the conventional cell
Cell: a = 10.555 Å, b = 10.210 Å, c = 7.460 Å, β = 130.76 °
K ×4 at 0.5000 0.2990 0.7500
Lu ×4 at 0.5000 0.7286 0.7500
W ×8 at 0.6978 0.0001 0.7363
O ×8 at 0.8756 0.0835 0.8123
O ×8 at 0.6915 0.0768 0.9452
O ×8 at 0.5225 0.8901 0.9679
O ×8 at 0.7780 0.1589 0.3790
Volume 152.2 Å³ per formula unit, formation energy -2.729 eV/atom

---

Na3GdI6
Space group C2 (No. 5), 20 atoms in the conventional cell
Cell: a = 7.772 Å, b = 13.363 Å, c = 7.712 Å, β = 109.95 °
Na ×2 at 0.5000 0.1677 0.5000
Na ×2 at 0.5000 0.6706 0.0000
Na ×2 at 0.5000 0.8332 0.5000
Gd ×2 at 0.5000 0.4996 0.5000
I ×4 at 0.7615 0.0007 0.7427
I ×4 at 0.2440 0.8398 0.7457
I ×4 at 0.2429 0.1602 0.7469
Volume 376.4 Å³ per formula unit, formation energy -1.528 eV/atom

---

MgMoW3S8
Space group P1 (No. 1), 13 atoms in the conventional cell
Cell: a = 3.153 Å, b = 3.153 Å, c = 37.001 Å, α = 89.00 °, β = 88.26 °, γ = 60.00 °
Mg ×1 at 0.7643 0.7870 0.8089
Mo ×1 at 0.3954 0.4497 0.9238
W ×1 at 0.8609 0.7970 0.5250
W ×1 at 0.1343 0.1226 0.6916
W ×1 at 0.2533 0.1364 0.3581
S ×1 at 0.8153 0.7908 0.6492
S ×1 at 0.9343 0.8046 0.3157
S ×1 at 0.7145 0.7815 0.9660
S ×1 at 0.1798 0.1288 0.5674
S ×1 at 0.7432 0.7846 0.8813
S ×1 at 0.2086 0.1318 0.4826
S ×1 at 0.7865 0.7878 0.7343
S ×1 at 0.9055 0.8015 0.4005
Volume 318.5 Å³ per formula unit, formation energy -0.817 eV/atom

---

LaAlSi2
Space group P-3m1 (No. 164), 8 atoms in the conventional cell
Cell: a = 4.153 Å, c = 11.411 Å
La ×2 at 0.0000 0.0000 0.3175
Al ×2 at 0.3333 0.6667 0.0822
Si ×2 at 0.6667 0.3333 0.1423
Si ×2 at 0.3333 0.6667 0.4946
Volume 85.2 Å³ per formula unit, formation energy -0.549 eV/atom
Same arrangement of atoms: PrAlSi2, CeAlSi2

---

Li6CoMn3O10
Space group P1 (No. 1), 20 atoms in the conventional cell
Cell: a = 2.852 Å, b = 7.602 Å, c = 8.007 Å, α = 104.62 °, β = 90.14 °, γ = 98.91 °
Li ×1 at 0.7642 0.5844 0.8964
Li ×1 at 0.0344 0.0097 0.5201
Li ×1 at 0.1837 0.3991 0.0872
Li ×1 at 0.4314 0.8128 0.7012
Li ×1 at 0.6102 0.1987 0.2983
Li ×1 at 0.6070 0.2031 0.8006
Mn ×1 at 0.0236 0.0066 0.9913
Mn ×1 at 0.1913 0.3964 0.6064
Mn ×1 at 0.3982 0.7994 0.2039
Co ×1 at 0.7749 0.5946 0.3990
O ×1 at 0.4437 0.8231 0.9633
O ×1 at 0.6191 0.2221 0.5528
O ×1 at 0.7558 0.6035 0.1608
O ×1 at 0.0127 0.9968 0.7665
O ×1 at 0.2011 0.4186 0.3638
O ×1 at 0.1927 0.4056 0.8314
O ×1 at 0.3530 0.7752 0.4401
O ×1 at 0.5968 0.1793 0.0442
O ×1 at 0.7681 0.5775 0.6328
O ×1 at 0.0381 0.9934 0.2399
Volume 165.8 Å³ per formula unit, formation energy -2.078 eV/atom

---

Tm4US7
Space group Cm (No. 8), 24 atoms in the conventional cell
Cell: a = 12.728 Å, b = 3.762 Å, c = 11.508 Å, β = 104.76 °
Tm ×2 at 0.3004 0.0000 0.1853
Tm ×2 at 0.1980 0.5000 0.8133
Tm ×2 at 0.3863 0.5000 0.5814
Tm ×2 at 0.4992 0.5000 0.9975
U ×2 at 0.1141 0.0000 0.4209
S ×2 at 0.2616 0.0000 0.6520
S ×2 at 0.2480 0.5000 0.3506
S ×2 at 0.4559 0.5000 0.2100
S ×2 at 0.0423 0.0000 0.7851
S ×2 at 0.4967 0.0000 0.5044
S ×2 at 0.1566 0.5000 0.0501
S ×2 at 0.3412 0.0000 0.9493
Volume 266.4 Å³ per formula unit, formation energy -2.233 eV/atom


Crystal structures of SnCNCl3 (±4 kJ/mol)

1) P1, 160.2 Å³ per formula unit, relative energy 9.8 kJ/mol
   Sn: 1 to 4 Cl at 2.25–2.44 Å, 0 to 1 C at 2.24 Å, 0 to 1 N at 2.36 Å
   C: 1 N at 1.16 Å, 0 to 1 Sn at 2.24 Å, 0 to 1 Cl at 1.61 Å
   N: 1 C at 1.16 Å, 0 to 1 Sn at 2.36 Å
   Cl: 0 to 1 Sn at 2.25–2.44 Å, 0 to 1 C at 1.61 Å

2) Pc, 145.7 Å³ per formula unit, relative energy 0.0 kJ/mol
   Sn: 1 N at 2.46 Å, 5 Cl at 2.52–3.22 Å
   C: 1 N at 1.16 Å, 1 Cl at 1.61 Å
   N: 1 C at 1.16 Å, 1 Sn at 2.46 Å
   Cl: 0 to 3 Sn at 2.52–3.22 Å, 0 to 1 C at 1.61 Å

3) P1, 156.7 Å³ per formula unit, relative energy 13.0 kJ/mol
   Sn: 1 N at 2.51 Å, 5 Cl at 2.54–3.16 Å
   C: 1 N at 1.16 Å, 1 Cl at 1.61 Å
   N: 1 C at 1.16 Å, 1 Sn at 2.51 Å
   Cl: 0 to 3 Sn at 2.54–3.16 Å, 0 to 1 C at 1.61 Å